Relaxed crystal structures (computed, ±0.05 eV per atom)

TaNbOs2
Space group C2 (No. 5), 8 atoms in the conventional cell
Cell: a = 5.701 Å, b = 8.164 Å, c = 2.839 Å, β = 105.26 °
Ta ×2 at 0.5000 0.8431 0.5000; neighbours 8 Os at 2.68–3.24 Å, 2 Ta at 2.84 Å, 5 Nb at 2.90–3.56 Å
Nb ×2 at 0.0000 0.9068 0.5000; neighbours 8 Os at 2.68–3.24 Å, 2 Nb at 2.84 Å, 5 Ta at 2.90–3.56 Å
Os ×4 at 0.7884 0.6252 0.0801; neighbours 5 Os at 2.57–3.20 Å, 4 Ta at 2.68–3.24 Å, 4 Nb at 2.68–3.24 Å
Volume 63.7 Å³ per formula unit, formation energy -0.51 eV per formula unit

Nb2TcOs
Space group Fm-3m (No. 225), 16 atoms in the conventional cell
Cell: a = 6.323 Å
Nb ×8 at 0.2500 0.2500 0.7500; neighbours 4 Os at 2.74 Å, 4 Tc at 2.74 Å, 6 Nb at 3.16 Å
Tc ×4 at 0.0000 0.0000 0.5000; neighbours 8 Nb at 2.74 Å, 6 Os at 3.16 Å
Os ×4 at 0.0000 0.5000 0.5000; neighbours 8 Nb at 2.74 Å, 6 Tc at 3.16 Å
Volume 63.2 Å³ per formula unit, formation energy -1.25 eV per formula unit

NbOsTe4
Space group Pmn2_1 (No. 31), 24 atoms in the conventional cell
Cell: a = 3.731 Å, b = 12.409 Å, c = 13.065 Å
Nb ×2 at 0.5000 0.9478 0.5061; neighbours 7 Te at 2.69–3.77 Å, 2 Os at 2.92 Å, 2 Nb at 3.73 Å
Nb ×2 at 0.5000 0.7195 0.9899; neighbours 6 Te at 2.68–2.89 Å, 2 Os at 2.94 Å, 2 Nb at 3.73 Å
Te ×2 at 0.5000 0.9276 0.8914; neighbours 3 Nb at 2.85–2.89 Å
Te ×2 at 0.5000 0.8105 0.3469; neighbours 2 Os at 2.68 Å, 1 Nb at 2.69 Å
Te ×2 at 0.5000 0.6592 0.5952; neighbours 3 Os at 2.69–2.71 Å, 1 Nb at 3.77 Å
Te ×2 at 0.5000 0.5779 0.1446; neighbours 2 Os at 2.67 Å, 1 Nb at 2.68 Å
Te ×2 at 0.5000 0.4287 0.8950; neighbours 3 Os at 2.70–2.72 Å
Te ×2 at 0.5000 0.3303 0.3428; neighbours 1 Os at 2.67 Å, 2 Nb at 2.75 Å
Te ×2 at 0.5000 0.1559 0.6077; neighbours 3 Nb at 2.87–2.90 Å
Te ×2 at 0.5000 0.1033 0.1528; neighbours 1 Os at 2.68 Å, 2 Nb at 2.75 Å
Os ×2 at 0.5000 0.4631 0.5034; neighbours 6 Te at 2.67–2.71 Å, 2 Nb at 2.94 Å
Os ×2 at 0.5000 0.2325 0.9881; neighbours 6 Te at 2.68–2.72 Å, 2 Nb at 2.92 Å
Volume 151.2 Å³ per formula unit, formation energy -2.00 eV per formula unit

TiNbOs2
Space group P4/mmm (No. 123), 4 atoms in the conventional cell
Cell: a = 4.414 Å, c = 3.123 Å
Ti ×1 at 0.0000 0.0000 0.5000; neighbours 8 Os at 2.70 Å, 4 Nb at 3.12 Å, 2 Ti at 3.12 Å
Nb ×1 at 0.5000 0.5000 0.5000; neighbours 8 Os at 2.70 Å, 4 Ti at 3.12 Å, 2 Nb at 3.12 Å
Os ×2 at 0.0000 0.5000 0.0000; neighbours 4 Nb at 2.70 Å, 4 Ti at 2.70 Å, 6 Os at 3.12 Å
Volume 60.8 Å³ per formula unit, formation energy -1.61 eV per formula unit

NbP2
Space group C2/m (No. 12), 12 atoms in the conventional cell
Cell: a = 8.858 Å, b = 3.254 Å, c = 7.516 Å, β = 119.12 °
Nb ×4 at 0.3402 0.5000 0.7999; neighbours 8 P at 2.57–2.62 Å, 3 Nb at 2.96–3.25 Å
P ×4 at 0.0962 0.5000 0.8979; neighbours 5 Nb at 2.59–2.62 Å
P ×4 at 0.1328 0.0000 0.5253; neighbours 1 P at 2.19 Å, 3 Nb at 2.57 Å
Volume 47.3 Å³ per formula unit, formation energy -2.31 eV per formula unit

Nb2P
Space group Pmma (No. 51), 54 atoms in the conventional cell
Cell: a = 17.931 Å, b = 3.428 Å, c = 13.818 Å
Nb ×4 at 0.0623 0.5000 0.8433; neighbours 5 P at 2.56–2.96 Å, 11 Nb at 2.89–3.51 Å
Nb ×4 at 0.1216 0.5000 0.0696; neighbours 5 P at 2.60–2.84 Å, 11 Nb at 2.87–3.51 Å
Nb ×4 at 0.0012 0.0000 0.6622; neighbours 5 P at 2.46–2.59 Å, 10 Nb at 2.82–3.45 Å
Nb ×4 at 0.1435 0.0000 0.5028; neighbours 4 P at 2.59–2.62 Å, 13 Nb at 3.01–3.82 Å
Nb ×4 at 0.1655 0.0000 0.7407; neighbours 3 P at 2.50–2.66 Å, 11 Nb at 2.85–3.43 Å
Nb ×4 at 0.6624 0.0000 0.7389; neighbours 5 P at 2.45–2.52 Å, 10 Nb at 2.92–3.43 Å
Nb ×2 at 0.2500 0.5000 0.6174; neighbours 2 P at 2.64 Å, 12 Nb at 2.85–3.72 Å
Nb ×2 at 0.2500 0.5000 0.8864; neighbours 4 P at 2.64 Å, 13 Nb at 2.96–3.72 Å
Nb ×2 at 0.2500 0.5000 0.3893; neighbours 3 P at 2.63–2.75 Å, 11 Nb at 2.92–3.43 Å
Nb ×2 at 0.2500 0.0000 0.0609; neighbours 4 P at 2.48–2.61 Å, 10 Nb at 2.87–3.43 Å
Nb ×2 at 0.0000 0.0000 0.0000; neighbours 4 P at 2.49–2.75 Å, 10 Nb at 2.94–3.43 Å
Nb ×2 at 0.0000 0.5000 0.5000; neighbours 4 P at 2.57–2.65 Å, 10 Nb at 2.82–3.43 Å
P ×4 at 0.1038 0.5000 0.6362; neighbours 9 Nb at 2.50–2.96 Å
P ×4 at 0.6041 0.5000 0.6282; neighbours 8 Nb at 2.52–2.63 Å
P ×4 at 0.1439 0.0000 0.9315; neighbours 9 Nb at 2.56–2.75 Å
P ×4 at 0.5454 0.0000 0.8298; neighbours 7 Nb at 2.45–2.60 Å
P ×2 at 0.2500 0.5000 0.1905; neighbours 9 Nb at 2.48–2.84 Å
Volume 47.2 Å³ per formula unit, formation energy -2.78 eV per formula unit

Nb2P5
Space group Pnma (No. 62), 28 atoms in the conventional cell
Cell: a = 16.692 Å, b = 3.335 Å, c = 7.883 Å
Nb ×4 at 0.7734 0.7500 0.3289; neighbours 8 P at 2.50–2.65 Å, 3 Nb at 2.98–3.34 Å
Nb ×4 at 0.5951 0.7500 0.3358; neighbours 8 P at 2.51–2.67 Å, 3 Nb at 2.98–3.34 Å
P ×4 at 0.6852 0.2500 0.1529; neighbours 5 Nb at 2.62–2.67 Å
P ×4 at 0.8150 0.7500 0.0070; neighbours 5 Nb at 2.62 Å
P ×4 at 0.0402 0.7500 0.4610; neighbours 3 P at 2.15–2.23 Å, 1 Nb at 2.51 Å
P ×4 at 0.3847 0.2500 0.1826; neighbours 2 P at 2.15–2.18 Å, 2 Nb at 2.50 Å
P ×4 at 0.9774 0.2500 0.1222; neighbours 1 P at 2.18 Å, 3 Nb at 2.56–2.60 Å
Volume 109.7 Å³ per formula unit, formation energy -4.65 eV per formula unit

Nb3P
Space group I-4 (No. 82), 32 atoms in the conventional cell
Cell: a = 10.151 Å, c = 5.041 Å
Nb ×8 at 0.5847 0.5984 0.2583; neighbours 2 P at 2.54–2.65 Å, 12 Nb at 2.64–3.21 Å
Nb ×8 at 0.3583 0.0160 0.0111; neighbours 4 P at 2.55–2.62 Å, 11 Nb at 2.86–3.61 Å
Nb ×8 at 0.6885 0.7171 0.7572; neighbours 3 P at 2.53–2.87 Å, 11 Nb at 2.86–3.61 Å
P ×8 at 0.2918 0.0286 0.5124; neighbours 9 Nb at 2.53–2.87 Å
Volume 64.9 Å³ per formula unit, formation energy -2.84 eV per formula unit